Mixtures of solids and their lowest-energy products at 0 K (computed, from a machine-learned potential)

4 CuTe + 4 In2Te3 → 2 Te + CuIn5Te8 + 3 CuInTe2   -118 ± 100 kJ/mol
ZrSe2 + CaSe: no products of lower energy found
FeS + ZnS: no products of lower energy found
PmBr3 + Bi: no products of lower energy found
WCl6 + ScCl3: no products of lower energy found
As2O5 + Pr2O3 → 2 PrAsO4   -419 ± 19 kJ/mol

---

CoCl2 + FeCl2: no products of lower energy found
BaI2 + Bi: no products of lower energy found
Ho2O3 + Cd: no products of lower energy found
SrTe + Nd2Te3: no products of lower energy found
CdF2 + Au: no products of lower energy found
La2Te3 + Al: no products of lower energy found
2 NbF5 + 5 Be ⟶ 2 Nb + 5 BeF2   -1516 ± 30 kJ/mol
NiS + Ce2S3: no products of lower energy found
Dy2O3 + Tc: no products of lower energy found
AsI3 + Dy ⟶ As + DyI3   -512 ± 10 kJ/mol

---

6 P2O5 + 4 IrO2 ⟶ O2 + 4 IrP3O9   −35 ± 18 kcal/mol
SrS + ReS2: no products of lower energy found
4 AgF + Mn ⟶ 2 Ag2F + MnF2   −114 ± 4 kcal/mol

---

Sm2Te3 + 3 Sr → 2 Sm + 3 SrTe   -3.72 ± 0.3 eV
16 P2S3 + 8 SrS → 5 P4S5 + P4S7 + 8 SrPS3   -8.53 ± 0.9 eV
3 SnTe + 2 Lu → 3 Sn + Lu2Te3   -6.12 ± 0.3 eV
CsBr + PbBr2 → CsPbBr3   -0.18 ± 0.04 eV
SrO + 6 Ti → Sr + Ti6O   -0.06 ± 0.16 eV
3 NiS + 2 Ce → 3 Ni + Ce2S3   -9.47 ± 0.3 eV
AlBr3 + FeBr2: no products of lower energy found
Al2O3 + TiO2: no products of lower energy found
TmBr3 + GdBr3: no products of lower energy found
2 CCl3 + 3 Fe → 2 C + 3 FeCl2   -8.45 ± 0.2 eV

---

AsI3 + Bi ⟶ As + BiI3   -82 ± 10 kJ/mol
Rh2Se3 + TiSe2: no products of lower energy found
3 SiS2 + 4 Nd ⟶ 3 Si + 2 Nd2S3   -1653 ± 40 kJ/mol

---

ZrSe2 + Ag2Se: no products of lower energy found
Dy2Te3 + Ag: no products of lower energy found
TlCl + Sn: no products of lower energy found
GeI4 + Zr = Ge + ZrI4   -81 ± 3 kcal/mol
8 CoO + 4 Pt = 2 Co3O4 + CoPt + CoPt3   -18 ± 9 kcal/mol
PrI3 + SrI2: no products of lower energy found
Cr2S3 + Al2S3: no products of lower energy found
Tc2O7 + ThO2: no products of lower energy found